# Crystal structures (calculated, machine-learned potential, ±0.03 eV/atom)

### Zn3Sn3As4O16
Space group Pc (No. 7), 52 atoms in the conventional cell
Cell: a = 9.235 Å, b = 5.267 Å, c = 16.686 Å, β = 116.83 °
Zn ×2 at 0.8444 0.7740 0.7556; neighbours 4 O at 1.95–2.08 Å
Zn ×2 at 0.1563 0.2239 0.7515; neighbours 4 O at 1.94–2.10 Å
Zn ×2 at 0.9802 0.8314 0.9805; neighbours 5 O at 1.96–2.20 Å
Sn ×2 at 0.4498 0.6791 0.1542; neighbours 6 O at 2.24–2.88 Å
Sn ×2 at 0.5543 0.8281 0.8515; neighbours 5 O at 2.09–2.90 Å
Sn ×2 at 0.4948 0.2353 0.0111; neighbours 5 O at 2.20–2.63 Å
As ×2 at 0.7820 0.3055 0.8617; neighbours 4 O at 1.64–1.71 Å
As ×2 at 0.2182 0.7058 0.8882; neighbours 4 O at 1.67–1.70 Å
As ×2 at 0.7676 0.2151 0.6021; neighbours 4 O at 1.65–1.72 Å
As ×2 at 0.2322 0.2233 0.1458; neighbours 4 O at 1.64–1.75 Å
O ×2 at 0.3108 0.9799 0.7356; neighbours 1 As at 1.71 Å, 1 Zn at 2.03 Å, 2 Sn at 2.35–2.88 Å
O ×2 at 0.7627 0.1497 0.5026; neighbours 1 As at 1.68 Å, 1 Zn at 2.20 Å, 1 Sn at 2.39 Å
O ×2 at 0.0743 0.8445 0.7951; neighbours 1 As at 1.69 Å, 1 Zn at 1.95 Å
O ×2 at 0.3828 0.7243 0.6117; neighbours 1 As at 1.75 Å, 2 Sn at 2.24–2.35 Å
O ×2 at 0.9362 0.6569 0.1792; neighbours 1 As at 1.65 Å, 1 Zn at 1.94 Å
O ×2 at 0.2333 0.6067 0.3703; neighbours 1 As at 1.69 Å, 1 Zn at 1.99 Å, 1 Sn at 2.63 Å
O ×2 at 0.9148 0.5249 0.4445; neighbours 1 As at 1.64 Å, 1 Zn at 1.98 Å
O ×2 at 0.7275 0.5355 0.2633; neighbours 1 As at 1.71 Å, 1 Zn at 1.99 Å, 1 Sn at 2.50 Å
O ×2 at 0.7165 0.9431 0.6399; neighbours 1 As at 1.72 Å, 1 Zn at 1.96 Å, 1 Sn at 2.39 Å
O ×2 at 0.3983 0.8453 0.9115; neighbours 1 As at 1.70 Å, 2 Sn at 2.09–2.54 Å
O ×2 at 0.0617 0.9108 0.5754; neighbours 1 As at 1.64 Å, 1 Zn at 1.96 Å
O ×2 at 0.2340 0.5217 0.1819; neighbours 1 As at 1.68 Å, 1 Zn at 2.10 Å, 1 Sn at 2.39 Å
O ×2 at 0.8562 0.9886 0.3583; neighbours 1 As at 1.71 Å, 2 Zn at 2.06–2.08 Å, 1 Sn at 2.90 Å
O ×2 at 0.6072 0.4105 0.5815; neighbours 1 As at 1.71 Å, 2 Sn at 2.20–2.32 Å
O ×2 at 0.1999 0.2434 0.4822; neighbours 1 As at 1.67 Å, 1 Zn at 2.05 Å, 1 Sn at 2.78 Å
O ×2 at 0.6037 0.7666 0.3650; neighbours 1 As at 1.71 Å, 1 Sn at 2.17 Å
Volume 362.1 Å³ per formula unit, formation energy -1.530 eV/atom

---

### SrAsO4
Space group P-1 (No. 2), 96 atoms in the conventional cell
Cell: a = 7.798 Å, b = 12.200 Å, c = 15.319 Å, α = 69.67 °, β = 77.89 °, γ = 88.61 °
Sr ×2 at 0.7561 0.5046 0.4870; neighbours 8 O at 2.51–2.94 Å
Sr ×2 at 0.0138 0.7395 0.9914; neighbours 9 O at 2.52–2.99 Å
Sr ×2 at 0.2434 0.9884 0.4931; neighbours 10 O at 2.49–3.24 Å
Sr ×2 at 0.4844 0.2538 0.9979; neighbours 8 O at 2.44–3.18 Å
Sr ×2 at 0.8190 0.0611 0.8294; neighbours 10 O at 2.41–3.31 Å
Sr ×2 at 0.0515 0.3099 0.3404; neighbours 10 O at 2.44–3.16 Å
Sr ×2 at 0.3170 0.5684 0.8313; neighbours 10 O at 2.43–3.13 Å
Sr ×2 at 0.5751 0.8155 0.3233; neighbours 10 O at 2.45–3.33 Å
As ×2 at 0.9491 0.2022 0.5829; neighbours 4 O at 1.67–1.78 Å
As ×2 at 0.1943 0.4758 0.0750; neighbours 4 O at 1.65–1.75 Å
As ×2 at 0.4614 0.7384 0.5582; neighbours 4 O at 1.66–1.75 Å
As ×2 at 0.7067 0.9624 0.0713; neighbours 4 O at 1.67–1.77 Å
As ×2 at 0.6834 0.4131 0.7242; neighbours 4 O at 1.64–1.81 Å
As ×2 at 0.8584 0.6225 0.2428; neighbours 4 O at 1.65–1.84 Å
As ×2 at 0.1141 0.8708 0.7451; neighbours 4 O at 1.65–1.83 Å
As ×2 at 0.4229 0.1558 0.2344; neighbours 4 O at 1.63–1.80 Å
O ×2 at 0.0820 0.1560 0.6690; neighbours 1 As at 1.78 Å, 2 Sr at 2.74–2.76 Å
O ×2 at 0.2789 0.4180 0.1781; neighbours 1 As at 1.75 Å, 2 Sr at 2.66–3.13 Å
O ×2 at 0.5438 0.6792 0.6616; neighbours 1 As at 1.75 Å, 2 Sr at 2.73–3.16 Å
O ×2 at 0.8590 0.9152 0.1456; neighbours 1 As at 1.77 Å, 2 Sr at 2.66–3.02 Å
O ×2 at 0.9692 0.3471 0.5287; neighbours 1 As at 1.67 Å, 3 Sr at 2.51–3.01 Å
O ×2 at 0.2984 0.6016 0.9996; neighbours 1 As at 1.67 Å, 3 Sr at 2.49–2.75 Å
O ×2 at 0.5587 0.8670 0.4814; neighbours 1 As at 1.68 Å, 3 Sr at 2.55–2.85 Å
O ×2 at 0.7328 0.1067 0.0081; neighbours 1 As at 1.68 Å, 3 Sr at 2.60–2.92 Å
O ×2 at 0.7511 0.1425 0.6469; neighbours 1 As at 1.67 Å, 3 Sr at 2.56–3.08 Å
O ×2 at 0.9869 0.5089 0.0993; neighbours 1 As at 1.65 Å, 2 Sr at 2.45–2.71 Å
O ×2 at 0.2511 0.7643 0.5847; neighbours 1 As at 1.66 Å, 2 Sr at 2.44–2.61 Å
O ×2 at 0.5123 0.9130 0.1442; neighbours 1 As at 1.67 Å, 2 Sr at 2.56–2.73 Å
O ×2 at 0.0279 0.1404 0.5021; neighbours 1 As at 1.67 Å, 3 Sr at 2.49–2.64 Å
O ×2 at 0.2365 0.3727 0.0254; neighbours 1 As at 1.67 Å, 3 Sr at 2.44–3.05 Å
O ×2 at 0.4996 0.6376 0.5053; neighbours 1 As at 1.68 Å, 3 Sr at 2.58–2.83 Å
O ×2 at 0.7616 0.8926 0.9933; neighbours 1 As at 1.68 Å, 3 Sr at 2.59–2.68 Å
O ×2 at 0.5790 0.4340 0.8253; neighbours 1 As at 1.69 Å, 2 Sr at 2.59–2.76 Å
O ×2 at 0.8202 0.6803 0.3294; neighbours 1 As at 1.68 Å, 2 Sr at 2.49–2.57 Å
O ×2 at 0.0776 0.9236 0.8347; neighbours 1 As at 1.68 Å, 2 Sr at 2.59–2.62 Å
O ×2 at 0.3185 0.1764 0.3356; neighbours 1 As at 1.69 Å, 2 Sr at 2.62–2.66 Å
O ×2 at 0.8311 0.5121 0.6461; neighbours 1 As at 1.64 Å, 2 Sr at 2.47–2.65 Å
O ×2 at 0.0834 0.6737 0.1763; neighbours 1 O at 1.46 Å, 1 As at 1.84 Å, 2 Sr at 2.83–3.31 Å
O ×2 at 0.3358 0.9199 0.6741; neighbours 1 O at 1.45 Å, 1 As at 1.83 Å, 2 Sr at 2.85–3.33 Å
O ×2 at 0.5738 0.2525 0.1584; neighbours 1 As at 1.63 Å, 2 Sr at 2.43–2.69 Å
O ×2 at 0.5546 0.3695 0.6692; neighbours 1 As at 1.64 Å, 2 Sr at 2.45–2.84 Å
O ×2 at 0.7652 0.6772 0.1506; neighbours 1 As at 1.65 Å, 3 Sr at 2.66–3.18 Å
O ×2 at 0.0155 0.9242 0.6551; neighbours 1 As at 1.65 Å, 3 Sr at 2.61–3.24 Å
O ×2 at 0.2951 0.1178 0.1762; neighbours 1 As at 1.64 Å, 2 Sr at 2.41–2.77 Å
O ×2 at 0.8085 0.2875 0.7719; neighbours 1 O at 1.46 Å, 1 As at 1.81 Å, 1 Sr at 2.60 Å
O ×2 at 0.8260 0.4788 0.2991; neighbours 1 As at 1.66 Å, 3 Sr at 2.67–2.94 Å
O ×2 at 0.0864 0.7261 0.7955; neighbours 1 As at 1.66 Å, 3 Sr at 2.60–2.99 Å
O ×2 at 0.5521 0.0329 0.2812; neighbours 1 O at 1.45 Å, 1 As at 1.80 Å, 1 Sr at 2.51 Å
Volume 83.4 Å³ per formula unit, formation energy -2.025 eV/atom

---

### SrAs2O6
Space group P-31m (No. 162), 9 atoms in the conventional cell
Cell: a = 4.840 Å, c = 5.412 Å
Sr ×1 at 0.0000 0.0000 0.0000; neighbours 6 O at 2.50 Å
As ×2 at 0.3333 0.6667 0.5000; neighbours 6 O at 1.82 Å, 3 As at 2.79 Å
O ×6 at 0.0000 0.6169 0.6899; neighbours 2 As at 1.82 Å, 1 Sr at 2.50 Å
Volume 109.8 Å³ per formula unit, formation energy -2.080 eV/atom

---

# Crystal structures (±0.7 kcal/mol per atom)

### Sr2As2O7
Space group P4_3 (No. 78), 88 atoms in the conventional cell
Cell: a = 7.080 Å, c = 25.507 Å
Sr ×4 at 0.2246 0.7425 0.6756
Sr ×4 at 0.3487 0.9777 0.8233
Sr ×4 at 0.3991 0.8392 0.1777
Sr ×4 at 0.2586 0.6203 0.3150
As ×4 at 0.2404 0.8557 0.9472
As ×4 at 0.4910 0.7811 0.0489
As ×4 at 0.0987 0.8119 0.5410
As ×4 at 0.3493 0.7497 0.4401
O ×4 at 0.3295 0.5358 0.2220
O ×4 at 0.3864 0.9043 0.3920
O ×4 at 0.2100 0.5786 0.4170
O ×4 at 0.2171 0.8915 0.4837
O ×4 at 0.2579 0.6973 0.5772
O ×4 at 0.3738 0.9257 0.0020
O ×4 at 0.3834 0.7254 0.9096
O ×4 at 0.3447 0.9368 0.2707
O ×4 at 0.3049 0.6798 0.7695
O ×4 at 0.0519 0.5327 0.8431
O ×4 at 0.9939 0.9967 0.5668
O ×4 at 0.3410 0.6219 0.0731
O ×4 at 0.0630 0.7208 0.9686
O ×4 at 0.0515 0.8254 0.1673
Volume 159.8 Å³ per formula unit, formation energy -615 kcal/mol

### Sr3As2O8
Space group R-3m (No. 166), 39 atoms in the conventional cell
Cell: a = 5.554 Å, c = 19.951 Å
Sr ×3 at 0.6667 0.3333 0.3333
Sr ×6 at 0.0000 0.0000 0.2030
As ×6 at 0.3333 0.6667 0.2605
O ×18 at 0.1683 0.8317 0.1010
O ×6 at 0.6667 0.3333 0.0108
Volume 177.7 Å³ per formula unit, formation energy -797 kcal/mol
Same arrangement of atoms: Ba3Mn2O8, Sr3P2O8, Ba3Nb2O8, Ba3As2O8